## Relaxed crystal structures (computed, machine-learned potential, ±6 kJ/mol per atom)

Li2MnO3
Space group P-1 (No. 2), 12 atoms in the conventional cell
Cell: a = 2.788 Å, b = 3.037 Å, c = 14.095 Å, α = 91.86 °, β = 92.25 °, γ = 116.47 °
Li ×2 at 0.3537 0.8231 0.6478
Li ×1 at 0.0000 0.0000 0.0000
Li ×1 at 0.0000 0.0000 0.5000
Mn ×2 at 0.3441 0.6183 0.1707
O ×2 at 0.3583 0.5717 0.4247
O ×2 at 0.6873 0.3322 0.0915
O ×2 at 0.9893 0.0734 0.7550
Volume 53.3 Å³ per formula unit, formation energy −1063 kJ/mol

---

La2SiI2O4
Space group P-1 (No. 2), 36 atoms in the conventional cell
Cell: a = 8.421 Å, b = 8.543 Å, c = 11.830 Å, α = 99.53 °, β = 108.22 °, γ = 90.06 °
La ×2 at 0.7756 0.7754 0.8069
La ×2 at 0.2759 0.6368 0.8071
La ×2 at 0.5741 0.8412 0.1269
La ×2 at 0.0725 0.7173 0.1259
Si ×2 at 0.7981 0.0604 0.0248
Si ×2 at 0.7010 0.5482 0.9744
I ×2 at 0.9495 0.9930 0.6596
I ×2 at 0.5570 0.6518 0.3434
I ×2 at 0.9013 0.4825 0.6395
I ×2 at 0.5974 0.1479 0.3609
O ×2 at 0.0721 0.7887 0.9072
O ×2 at 0.7614 0.6157 0.1201
O ×2 at 0.2618 0.9391 0.1209
O ×2 at 0.4284 0.3325 0.0941
O ×2 at 0.1488 0.1181 0.9627
O ×2 at 0.6373 0.0931 0.0717
O ×2 at 0.1377 0.4404 0.0722
O ×2 at 0.3529 0.6359 0.0386
Volume 199.0 Å³ per formula unit, formation energy −2698 kJ/mol

---

U2Mo3Si4
Space group P2_1/c (No. 14), 18 atoms in the conventional cell
Cell: a = 6.851 Å, b = 6.867 Å, c = 6.741 Å, β = 109.75 °
U ×4 at 0.3128 0.3349 0.9420
Si ×4 at 0.9965 0.1332 0.6326
Si ×4 at 0.5909 0.4545 0.3708
Mo ×4 at 0.7451 0.3375 0.7537
Mo ×2 at 0.0000 0.5000 0.5000
Volume 149.2 Å³ per formula unit, formation energy −451 kJ/mol

---

Li4Co2Mn3Ti3O16
Space group P1 (No. 1), 28 atoms in the conventional cell
Cell: a = 5.765 Å, b = 5.767 Å, c = 9.567 Å, α = 89.71 °, β = 89.53 °, γ = 60.23 °
Li ×1 at 0.3286 0.3271 0.8891
Li ×1 at 0.0090 0.0109 0.9966
Li ×1 at 0.0107 0.0024 0.4984
Li ×1 at 0.6620 0.6665 0.3934
Ti ×1 at 0.6575 0.1922 0.2204
Ti ×1 at 0.1432 0.6680 0.2108
Ti ×1 at 0.8311 0.8290 0.7153
Mn ×1 at 0.1785 0.1602 0.2154
Mn ×1 at 0.8304 0.3353 0.7144
Mn ×1 at 0.3376 0.8281 0.7147
Co ×1 at 0.3347 0.3318 0.4960
Co ×1 at 0.6644 0.6673 0.9912
O ×1 at 0.6881 0.1580 0.6051
O ×1 at 0.4828 0.4860 0.3317
O ×1 at 0.3339 0.3298 0.1054
O ×1 at 0.0036 0.0023 0.3149
O ×1 at 0.0030 0.0021 0.8130
O ×1 at 0.1619 0.6840 0.6057
O ×1 at 0.4806 0.0310 0.3300
O ×1 at 0.0323 0.4770 0.3308
O ×1 at 0.8434 0.8437 0.1018
O ×1 at 0.1603 0.1567 0.6093
O ×1 at 0.9642 0.5101 0.8290
O ×1 at 0.5107 0.9635 0.8289
O ×1 at 0.6637 0.6608 0.6068
O ×1 at 0.8506 0.3180 0.1065
O ×1 at 0.5146 0.5136 0.8262
O ×1 at 0.3188 0.8444 0.1069
Volume 276.1 Å³ per formula unit, formation energy −6354 kJ/mol